# Relaxed crystal structures (computed, machine-learned potential, ±5 kJ/mol per atom)

### LiTm2Ga
Space group Fm-3m (No. 225), 16 atoms in the conventional cell
Cell: a = 7.053 Å
Li ×4 at 0.0000 0.0000 0.0000
Tm ×8 at 0.2500 0.2500 0.7500
Ga ×4 at 0.5000 0.0000 0.0000
Volume 87.7 Å³ per formula unit, formation energy -134 kJ/mol

### Li2ZnGa
Space group F-43m (No. 216), 16 atoms in the conventional cell
Cell: a = 6.134 Å
Li ×4 at 0.2500 0.2500 0.2500
Li ×4 at 0.5000 0.0000 0.5000
Zn ×4 at 0.2500 0.2500 0.7500
Ga ×4 at 0.5000 0.0000 0.0000
Volume 57.7 Å³ per formula unit, formation energy -117 kJ/mol

### LuGa
Space group Cmcm (No. 63), 8 atoms in the conventional cell
Cell: a = 4.213 Å, b = 10.530 Å, c = 3.968 Å
Lu ×4 at 0.0000 0.1400 0.2500
Ga ×4 at 0.0000 0.4219 0.2500
Volume 44.0 Å³ per formula unit, formation energy -132 kJ/mol

### Lu5Ga3
Space group P6_3/mcm (No. 193), 16 atoms in the conventional cell
Cell: a = 8.390 Å, c = 6.265 Å
Lu ×4 at 0.3333 0.6667 0.5000
Lu ×6 at 0.7561 0.0000 0.2500
Ga ×6 at 0.4000 0.0000 0.2500
Volume 191.0 Å³ per formula unit, formation energy -428 kJ/mol

### Lu3Ga2
Space group I4/mcm (No. 140), 80 atoms in the conventional cell
Cell: a = 11.265 Å, c = 14.496 Å
Lu ×8 at 0.0000 0.5000 0.1454
Lu ×8 at 0.6702 0.1702 0.0000
Lu ×32 at 0.0667 0.2036 0.3637
Ga ×4 at 0.0000 0.0000 0.2500
Ga ×4 at 0.5000 0.5000 0.0000
Ga ×8 at 0.6191 0.1191 0.5000
Ga ×16 at 0.6766 0.1766 0.2007
Volume 115.0 Å³ per formula unit, formation energy -293 kJ/mol

### LuGa2
Space group Imma (No. 74), 12 atoms in the conventional cell
Cell: a = 4.156 Å, b = 6.792 Å, c = 8.034 Å
Lu ×4 at 0.0000 0.2500 0.9393
Ga ×8 at 0.5000 0.5498 0.8403
Volume 56.7 Å³ per formula unit, formation energy -190 kJ/mol

# Relaxed crystal structures (±1.2 kcal/mol per atom)

Lu3Ga5
Space group Pnma (No. 62), 32 atoms in the conventional cell
Cell: a = 11.115 Å, b = 9.483 Å, c = 5.934 Å
Lu ×4; neighbours 9 Ga at 2.77–3.21 Å, 8 Lu at 3.62–4.15 Å
Lu ×8; neighbours 10 Ga at 2.89–3.26 Å, 8 Lu at 3.52–4.55 Å
Ga ×8; neighbours 4 Ga at 2.63–2.84 Å, 6 Lu at 2.87–3.15 Å
Ga ×4; neighbours 5 Ga at 2.64–2.95 Å, 5 Lu at 2.77–3.05 Å
Ga ×4; neighbours 4 Ga at 2.63–2.95 Å, 6 Lu at 2.90–3.21 Å
Ga ×4; neighbours 3 Ga at 2.64 Å, 6 Lu at 2.89–3.26 Å
Volume 156.4 Å³ per formula unit, formation energy −126 kcal/mol

---

LuMn6Ga6
Space group Fmmm (No. 69), 52 atoms in the conventional cell
Cell: a = 4.914 Å, b = 12.486 Å, c = 12.951 Å
Lu ×4; neighbours 8 Mn at 3.17–3.35 Å, 12 Ga at 3.23–3.46 Å
Mn ×8; neighbours 6 Mn at 2.46–2.74 Å, 4 Ga at 2.49 Å, 2 Lu at 3.35 Å
Mn ×16; neighbours 6 Ga at 2.65–2.83 Å, 7 Mn at 2.66–3.12 Å, 1 Lu at 3.17 Å
Ga ×16; neighbours 6 Mn at 2.49–2.83 Å, 4 Ga at 2.64–3.02 Å, 2 Lu at 3.23 Å
Ga ×8; neighbours 6 Ga at 2.46–2.64 Å, 4 Mn at 2.70 Å, 2 Lu at 3.46 Å
Volume 198.6 Å³ per formula unit, formation energy −52 kcal/mol